## Polymorphs of K2ZnH12S2O14 (calculated, ±7 meV/atom)

a) P2_1/c, 318.7 Å³ per formula unit, energy above the lowest 0 meV/atom
   K: 8 O at 2.70–3.29 Å
   Zn: 6 O at 2.02–2.13 Å
   H: 1 O at 0.98 Å
   S: 4 O at 1.47 Å
   O: 0 to 2 H at 0.98 Å, 0 to 1 Zn at 2.02–2.13 Å, 0 to 2 K at 2.70–3.29 Å, 0 to 1 S at 1.47 Å

b) P2_1/c, 376.3 Å³ per formula unit, energy above the lowest 550 meV/atom
   K: 8 O at 2.69–3.34 Å
   Zn: 4 O at 1.93–2.02 Å
   H: 1 O at 0.97 Å
   S: 2 O at 1.63 Å
   O: 0 to 2 H at 0.97 Å, 0 to 2 K at 2.69–3.34 Å, 0 to 2 O at 1.45 Å, 0 to 1 Zn at 1.93–2.02 Å, 0 to 1 S at 1.63 Å

c) P1, 378.9 Å³ per formula unit, energy above the lowest 546 meV/atom
   K: 6 to 10 O at 2.67–3.54 Å
   Zn: 5 O at 1.98–2.22 Å
   H: 1 O at 0.96–1.02 Å
   S: 2 O at 1.62–1.66 Å
   O: 0 to 2 H at 0.96–1.02 Å, 0 to 2 K at 2.67–3.54 Å, 0 to 2 O at 1.45 Å, 0 to 1 Zn at 1.98–2.22 Å, 0 to 1 S at 1.62–1.66 Å

d) P2_1/c, 370.5 Å³ per formula unit, energy above the lowest 448 meV/atom
   K: 8 O at 2.71–3.33 Å
   Zn: 4 O at 1.85–2.34 Å
   H: 1 O at 0.97–1.03 Å
   S: 2 O at 1.51–1.53 Å
   O: 0 to 2 H at 0.97–1.03 Å, 0 to 1 Zn at 1.85–2.34 Å, 0 to 2 K at 2.71–3.33 Å, 0 to 1 O at 1.32 Å, 0 to 1 S at 1.51–1.53 Å

e) P-1, 344.0 Å³ per formula unit, energy above the lowest 284 meV/atom
   K: 8 O at 2.70–3.37 Å
   Zn: 6 O at 2.04–2.19 Å
   H: 1 O at 0.97–0.99 Å
   S: 3 O at 1.48–1.70 Å
   O: 0 to 2 H at 0.97–0.99 Å, 0 to 1 Zn at 2.04–2.19 Å, 0 to 2 K at 2.70–3.37 Å, 0 to 1 O at 1.47 Å, 0 to 1 S at 1.48–1.70 Å

* * *

## Polymorphs of K3Zn (±3 kJ/mol)

1) I4/mmm, 195.8 Å³ per formula unit, relative energy 0.0 kJ/mol; a = 5.882 Å, c = 11.320 Å
   K (0.500, 0.000, 0.750): 8 K at 4.08–4.16 Å
   K (0.500, 0.500, 0.000): 8 K at 4.08 Å
   Zn (0.500, 0.500, 0.500): no near neighbours

2) Cm, 194.6 Å³ per formula unit, relative energy 0.4 kJ/mol; a = 11.254 Å, b = 6.507 Å, c = 6.502 Å, β = 125.2 °
   K (0.750, 0.000, 0.251): 10 K at 3.97–4.61 Å, 4 Zn at 3.97 Å
   K (0.250, 0.000, 0.750): 10 K at 3.98–4.61 Å, 4 Zn at 3.98 Å
   K (0.500, 0.000, 0.498): 8 K at 3.97–4.00 Å
   Zn (0.000, 0.000, 0.001): 8 K at 3.97 Å

3) Pm-3m, 197.6 Å³ per formula unit, relative energy 0.6 kJ/mol; a = 5.825 Å
   K (0.000, 0.500, 0.000): 8 K at 4.12 Å
   Zn (0.500, 0.500, 0.500): no near neighbours

* * *

## Polymorphs of KMg6Zn (±5 kJ/mol)

A) Pm, 208.7 Å³ per formula unit, relative energy 0.0 kJ/mol
   K: 12 Mg at 3.49–3.95 Å, 2 Zn at 3.59 Å, 2 K at 4.89 Å
   Mg: 2 Zn at 3.02 Å, 8 Mg at 3.03–3.34 Å
   Mg: 1 Zn at 2.74 Å, 7 Mg at 3.04–3.34 Å, 2 K at 3.60 Å
   Mg: 1 Zn at 2.81 Å, 5 Mg at 3.08–3.27 Å, 4 K at 3.75 Å
   Mg: 2 Zn at 2.88 Å, 7 Mg at 3.00–3.46 Å, 2 K at 3.49 Å
   Mg: 2 Zn at 2.96 Å, 8 Mg at 3.00–3.46 Å, 2 K at 3.56–3.95 Å
   Mg: 9 Mg at 3.13–3.44 Å, 2 K at 3.64–3.66 Å
   Zn: 8 Mg at 2.74–3.04 Å, 2 K at 3.59 Å

B) P1, 220.8 Å³ per formula unit, relative energy 12.5 kJ/mol
   K: 1 Zn at 3.23 Å, 12 Mg at 3.64–4.20 Å, 2 K at 4.85 Å
   Mg: 2 Zn at 2.65–2.91 Å, 7 Mg at 2.97–3.19 Å, 1 K at 3.85 Å
   Mg: 1 Zn at 2.74 Å, 7 Mg at 3.00–3.19 Å, 1 K at 3.64 Å
   Mg: 2 Zn at 2.92 Å, 6 Mg at 3.02–3.48 Å, 4 K at 3.99–4.20 Å
   Mg: 2 Zn at 2.79 Å, 8 Mg at 2.97–3.43 Å
   Mg: 5 Mg at 3.00–3.29 Å, 4 K at 3.78–3.87 Å
   Mg: 9 Mg at 3.11–3.48 Å, 2 K at 3.93 Å
   Zn: 7 Mg at 2.65–2.93 Å, 1 K at 3.23 Å

* * *

## Crystal structures (±5 kJ/mol per atom)

KZnP3O9
Space group P-6c2 (No. 188), 28 atoms in the conventional cell
Cell: a = 6.596 Å, c = 9.773 Å
K ×2; neighbours 12 O at 2.74–3.49 Å
Zn ×2; neighbours 6 O at 2.08 Å
P ×6; neighbours 4 O at 1.48–1.60 Å
O ×12; neighbours 1 P at 1.48 Å, 1 Zn at 2.08 Å, 1 K at 2.74 Å
O ×6; neighbours 2 P at 1.59 Å, 2 K at 3.49 Å
Volume 184.1 Å³ per formula unit, formation energy -3309 kJ/mol

DyCr6Al6
Space group Immm (No. 71), 26 atoms in the conventional cell
Cell: a = 5.071 Å, b = 8.724 Å, c = 8.812 Å
Dy ×2; neighbours 8 Al at 2.91–3.04 Å, 12 Cr at 3.31–3.35 Å
Al ×4; neighbours 6 Cr at 2.65–2.68 Å, 3 Al at 2.69–2.87 Å, 1 Dy at 3.02 Å
Al ×4; neighbours 6 Cr at 2.62–2.66 Å, 1 Dy at 2.91 Å, 1 Al at 2.99 Å
Al ×4; neighbours 6 Cr at 2.59–2.70 Å, 2 Al at 2.87 Å, 2 Dy at 3.04 Å
Cr ×8; neighbours 4 Cr at 2.52 Å, 6 Al at 2.59–2.68 Å, 2 Dy at 3.35 Å
Cr ×4; neighbours 4 Cr at 2.52 Å, 6 Al at 2.65–2.70 Å, 2 Dy at 3.31 Å
Volume 194.9 Å³ per formula unit, formation energy -156 kJ/mol

* * *

## Polymorphs of K2Zn3S4 (±6 kJ/mol)

1) Pnma, 201.8 Å³ per formula unit, energy above the lowest 1.2 kJ/mol
   K: 6 S at 3.13–3.33 Å
   K: 7 S at 3.24–3.44 Å
   Zn: 4 S at 2.30–2.43 Å
   Zn: 4 S at 2.32–2.46 Å
   S: 3 Zn at 2.30–2.36 Å, 3 K at 3.33–3.44 Å
   S: 3 Zn at 2.37–2.46 Å, 4 K at 3.13–3.43 Å
   S: 3 Zn at 2.32–2.43 Å, 3 K at 3.14–3.27 Å

2) Ibam, 201.2 Å³ per formula unit, energy above the lowest 0.0 kJ/mol
   K: 8 S at 3.27–3.47 Å
   Zn: 4 S at 2.35 Å
   Zn: 4 S at 2.31–2.45 Å
   S: 3 Zn at 2.31–2.45 Å, 4 K at 3.27–3.47 Å

* * *

## Crystal structures (±1.2 kcal/mol per atom)

KZn4P3
Space group R-3m (No. 166), 24 atoms in the conventional cell
Cell: a = 4.031 Å, c = 33.980 Å
K ×3 at 0.0000 0.0000 0.5000
Zn ×6 at 0.3333 0.6667 0.3634
Zn ×6 at 0.3333 0.6667 0.5800
P ×6 at 0.3333 0.6667 0.4329
P ×3 at 0.6667 0.3333 0.3333
Volume 159.4 Å³ per formula unit, formation energy -73 kcal/mol

Sn3Ge
Space group C2/m (No. 12), 8 atoms in the conventional cell
Cell: a = 6.961 Å, b = 7.975 Å, c = 4.910 Å, β = 134.64 °
Sn ×4 at 0.0000 0.7507 0.0000
Sn ×2 at 0.5000 0.0000 0.5000
Ge ×2 at 0.0000 0.0000 0.5000
Volume 97.0 Å³ per formula unit, formation energy 18 kcal/mol

TiS2
Space group I-42d (No. 122), 12 atoms in the conventional cell
Cell: a = 5.351 Å, c = 10.050 Å
Ti ×4 at 0.0000 0.5000 0.2500
S ×8 at 0.7505 0.7500 0.1250
Volume 71.9 Å³ per formula unit, formation energy -76 kcal/mol
Same arrangement of atoms: VS2

Rb2USi4O12
Space group P-1 (No. 2), 38 atoms in the conventional cell
Cell: a = 6.782 Å, b = 8.232 Å, c = 11.177 Å, α = 72.88 °, β = 88.71 °, γ = 77.96 °
Rb ×2 at 0.8001 0.3142 0.0084
Rb ×2 at 0.1755 0.7348 0.3523
U ×2 at 0.6783 0.7146 0.1708
Si ×2 at 0.6999 0.7537 0.4826
Si ×2 at 0.6783 0.1368 0.3786
Si ×2 at 0.6183 0.8686 0.8305
Si ×2 at 0.9650 0.6767 0.7112
O ×2 at 0.9494 0.4939 0.1774
O ×2 at 0.4411 0.8290 0.7515
O ×2 at 0.5756 0.0703 0.8224
O ×2 at 0.5027 0.4264 0.7977
O ×2 at 0.6275 0.7383 0.9691
O ×2 at 0.5344 0.1938 0.4833
O ×2 at 0.1469 0.7563 0.6361
O ×2 at 0.1689 0.3656 0.3905
O ×2 at 0.7841 0.9330 0.4348
O ×2 at 0.1691 0.1706 0.2389
O ×2 at 0.2748 0.3454 0.6199
O ×2 at 0.1435 0.1405 0.8626
Volume 291.4 Å³ per formula unit, formation energy -1365 kcal/mol

* * *

## Polymorphs of Li3Zn (±7 meV/atom)

a) P6_3/mmc, 67.5 Å³ per formula unit, relative energy 5 meV/atom
   Li: 8 Li at 2.79–2.96 Å, 4 Zn at 2.85–2.88 Å
   Zn: 12 Li at 2.85–2.88 Å

b) I4/mmm, 66.6 Å³ per formula unit, relative energy 0 meV/atom
   Li: 8 Li at 2.80–3.07 Å, 4 Zn at 2.80 Å
   Li: 8 Li at 2.80 Å, 4 Zn at 3.07 Å
   Zn: 12 Li at 2.80–3.07 Å

c) Fm-3m, 66.6 Å³ per formula unit, relative energy 0 meV/atom
   Li: 4 Li at 2.79 Å, 4 Zn at 2.79 Å
   Li: 8 Li at 2.79 Å
   Zn: 8 Li at 2.79 Å

* * *

## Polymorphs of LiZnO2 (±3 kJ/mol)

1) I4_1/amd, 36.1 Å³ per formula unit, relative energy 0.0 kJ/mol
   Li: 6 O at 2.07–2.26 Å
   Zn: 6 O at 1.98–2.07 Å
   O: 3 Zn at 1.98–2.07 Å, 3 Li at 2.07–2.26 Å

2) R-3m, 36.3 Å³ per formula unit, relative energy 7.0 kJ/mol
   Li: 6 O at 2.12 Å
   Zn: 6 O at 2.06 Å
   O: 3 Zn at 2.06 Å, 3 Li at 2.12 Å

* * *

## LiXZn2, X = Ce, Pr, Nd and Pm, space group Fm-3m (No. 225) (±0.05 eV/atom)

- LiCeZn2: a 6.917 Å, volume per formula unit 82.7 Å³, X–Zn distance 3.00 Å, formation energy from the elements -0.229 eV/atom
- LiPrZn2: a 6.893 Å, volume per formula unit 81.9 Å³, X–Zn distance 2.98 Å, formation energy from the elements -0.241 eV/atom
- LiNdZn2: a 6.861 Å, volume per formula unit 80.7 Å³, X–Zn distance 2.97 Å, formation energy from the elements -0.235 eV/atom
- LiPmZn2: a 6.831 Å, volume per formula unit 79.7 Å³, X–Zn distance 2.96 Å, formation energy from the elements -0.234 eV/atom

* * *

## Mg6QZn, Q = Cr, Mo and W, space group Amm2 (No. 38)

| compound | a (Å) | b (Å) | c (Å) | Q–Mg distance (Å) | formation energy (eV/atom) |
| --- | --- | --- | --- | --- | --- |
| Mg6CrZn | 4.915 | 6.159 | 10.701 | 3.00 | 0.124 |
| Mg6MoZn | 4.825 | 5.978 | 10.696 | 2.90 | 0.205 |
| Mg6WZn | 4.841 | 5.945 | 10.648 | 2.90 | 0.293 |